Crystal structures (computed, machine-learned potential, ±5 kJ/mol per atom)

### CoH12SO10
Space group C2/c (No. 15), 192 atoms in the conventional cell
Cell: a = 9.955 Å, b = 7.209 Å, c = 23.990 Å, β = 99.24 °
Co ×4 at 0.0000 0.0000 0.0000; neighbours 6 O at 2.07–2.09 Å
Co ×4 at 0.0000 0.9436 0.2500; neighbours 6 O at 2.07–2.12 Å
H ×8 at 0.6582 0.6953 0.0773; neighbours 1 O at 0.97 Å
H ×8 at 0.5355 0.8269 0.0543; neighbours 1 O at 0.98 Å
H ×8 at 0.5168 0.7810 0.9321; neighbours 1 O at 0.98 Å
H ×8 at 0.3792 0.6863 0.9073; neighbours 1 O at 0.97 Å
H ×8 at 0.2057 0.8600 0.9499; neighbours 1 O at 0.97 Å
H ×8 at 0.2767 0.9690 0.0043; neighbours 1 O at 0.97 Å
H ×8 at 0.3311 0.6017 0.3104; neighbours 1 O at 0.98 Å
H ×8 at 0.4304 0.7574 0.2991; neighbours 1 O at 0.98 Å
H ×8 at 0.4233 0.1350 0.3007; neighbours 1 O at 0.98 Å
H ×8 at 0.2906 0.2184 0.2650; neighbours 1 O at 0.97 Å
H ×8 at 0.1653 0.8353 0.3438; neighbours 1 O at 0.97 Å
H ×8 at 0.1620 0.0547 0.3452; neighbours 1 O at 0.97 Å
S ×8 at 0.3703 0.9498 0.1223; neighbours 4 O at 1.47–1.48 Å
O ×8 at 0.2756 0.0965 0.1348; neighbours 1 S at 1.48 Å
O ×8 at 0.4880 0.9418 0.1676; neighbours 1 S at 1.47 Å
O ×8 at 0.4152 0.9941 0.0678; neighbours 1 S at 1.48 Å
O ×8 at 0.2994 0.7692 0.1167; neighbours 1 S at 1.48 Å
O ×8 at 0.5938 0.7284 0.0438; neighbours 2 H at 0.97 Å, 1 Co at 2.09 Å
O ×8 at 0.4700 0.6615 0.9276; neighbours 2 H at 0.97 Å, 1 Co at 2.07 Å
O ×8 at 0.1910 0.9427 0.9802; neighbours 2 H at 0.97 Å, 1 Co at 2.07 Å
O ×8 at 0.3803 0.6497 0.2814; neighbours 2 H at 0.98 Å, 1 Co at 2.12 Å
O ×8 at 0.3823 0.2481 0.2832; neighbours 2 H at 0.97 Å, 1 Co at 2.07 Å
O ×8 at 0.1503 0.9463 0.3208; neighbours 2 H at 0.97 Å, 1 Co at 2.07 Å
Volume 212.4 Å³ per formula unit, formation energy -2883 kJ/mol

### K2Ba6Yb3Bi5O24
Space group Cmmm (No. 65), 80 atoms in the conventional cell
Cell: a = 8.446 Å, b = 23.843 Å, c = 5.994 Å
K ×4 at 0.7500 0.2500 0.0000; neighbours 12 O at 2.99–3.07 Å
Ba ×8 at 0.7507 0.3742 0.5000; neighbours 12 O at 2.90–3.00 Å
Ba ×4 at 0.7475 0.0000 0.0000; neighbours 12 O at 2.97–3.00 Å
Yb ×2 at 0.0000 0.0000 0.5000; neighbours 6 O at 2.16 Å
Yb ×4 at 0.0000 0.3724 0.0000; neighbours 6 O at 2.15–2.19 Å
Bi ×2 at 0.5000 0.0000 0.5000; neighbours 6 O at 2.06–2.08 Å
Bi ×4 at 0.0000 0.1254 0.0000; neighbours 6 O at 2.04–2.14 Å
Bi ×4 at 0.0000 0.2506 0.5000; neighbours 6 O at 2.03–2.11 Å
O ×8 at 0.7413 0.3752 0.0000; neighbours 1 Bi at 2.04 Å, 1 Yb at 2.19 Å, 3 Ba at 2.98–3.00 Å, 1 K at 2.99 Å
O ×8 at 0.0000 0.4386 0.7465; neighbours 1 Bi at 2.08 Å, 1 Yb at 2.19 Å, 4 Ba at 2.97–3.00 Å
O ×4 at 0.2441 0.5000 0.5000; neighbours 1 Bi at 2.06 Å, 1 Yb at 2.16 Å, 4 Ba at 3.00 Å
O ×4 at 0.7500 0.2500 0.5000; neighbours 2 Bi at 2.11 Å, 2 Ba at 2.96 Å, 2 K at 3.00 Å
O ×8 at 0.5000 0.4357 0.7565; neighbours 1 Bi at 2.06 Å, 1 Yb at 2.17 Å, 4 Ba at 3.00 Å
O ×8 at 0.0000 0.1849 0.7332; neighbours 2 Bi at 2.10–2.14 Å, 2 Ba at 2.90 Å, 2 K at 3.07 Å
O ×8 at 0.0000 0.3118 0.2654; neighbours 1 Bi at 2.03 Å, 1 Yb at 2.15 Å, 2 Ba at 2.94 Å, 2 K at 3.03 Å
Volume 603.5 Å³ per formula unit, formation energy -8959 kJ/mol